Relaxed crystal structure (computed, machine-learned potential, ±1.2 kcal/mol per atom)

Re3Ge
Space group Imm2 (No. 44), 8 atoms in the conventional cell
Cell: a = 3.904 Å, b = 7.955 Å, c = 3.768 Å
Re ×4 at 0.5000 0.7497 0.0296; neighbours 10 Re at 2.57–3.77 Å, 4 Ge at 2.61–2.87 Å
Re ×2 at 0.5000 0.0000 0.4603; neighbours 10 Re at 2.57–3.77 Å, 4 Ge at 2.66–2.77 Å
Ge ×2 at 0.5000 0.5000 0.4805; neighbours 12 Re at 2.61–2.87 Å
Volume 58.5 Å³ per formula unit, formation energy 32 kcal/mol